# Crystal structures (computed, machine-learned potential, ±0.05 eV/atom)

Sm2TiCo16
Space group R3m (No. 160), 57 atoms in the conventional cell
Cell: a = 8.366 Å, c = 12.200 Å
Sm ×3; neighbours 19 Co at 2.98–3.22 Å, 4 Sm at 3.73–4.84 Å
Sm ×3; neighbours 18 Co at 2.97–3.32 Å, 1 Ti at 3.15 Å, 4 Sm at 3.73–4.84 Å
Ti ×3; neighbours 13 Co at 2.33–2.69 Å, 1 Sm at 3.15 Å
Co ×18; neighbours 9 Co at 2.37–2.72 Å, 1 Ti at 2.69 Å, 2 Sm at 2.98 Å
Co ×9; neighbours 9 Co at 2.37–2.52 Å, 1 Ti at 2.61 Å, 2 Sm at 3.22–3.32 Å
Co ×9; neighbours 8 Co at 2.43–2.55 Å, 1 Ti at 2.63 Å, 3 Sm at 2.99–3.18 Å
Co ×9; neighbours 9 Co at 2.39–2.58 Å, 3 Sm at 2.97–3.20 Å
Co ×3; neighbours 1 Ti at 2.33 Å, 12 Co at 2.52–2.72 Å, 1 Sm at 2.99 Å
Volume 246.5 Å³ per formula unit, formation energy -0.120 eV/atom
Same arrangement of atoms: Sm2VCo16, Sm2Co16Ge, La2TiCo16, Pr2Fe16Al

SmTiCo11
Space group Imm2 (No. 44), 26 atoms in the conventional cell
Cell: a = 4.671 Å, b = 8.376 Å, c = 8.341 Å
Sm ×2; neighbours 19 Co at 2.91–3.22 Å, 1 Ti at 3.14 Å, 2 Sm at 4.67 Å
Ti ×2; neighbours 13 Co at 2.30–2.84 Å, 1 Sm at 3.14 Å
Co ×2; neighbours 10 Co at 2.39–2.66 Å, 2 Sm at 2.99 Å
Co ×2; neighbours 8 Co at 2.42–2.62 Å, 2 Ti at 2.64 Å, 2 Sm at 3.02 Å
Co ×4; neighbours 9 Co at 2.39–2.66 Å, 1 Ti at 2.58 Å, 2 Sm at 2.97 Å
Co ×8; neighbours 9 Co at 2.32–2.58 Å, 1 Ti at 2.63 Å, 2 Sm at 3.14–3.22 Å
Co ×2; neighbours 1 Ti at 2.30 Å, 12 Co at 2.52–2.88 Å, 1 Sm at 2.91 Å
Co ×4; neighbours 11 Co at 2.37–2.88 Å, 2 Ti at 2.84 Å, 1 Sm at 3.00 Å
Volume 163.2 Å³ per formula unit, formation energy -0.114 eV/atom

Sm2VCo16
Space group R3m (No. 160), 57 atoms in the conventional cell
Cell: a = 8.331 Å, c = 12.187 Å
Sm ×3; neighbours 19 Co at 2.97–3.23 Å, 4 Sm at 3.75–4.82 Å
Sm ×3; neighbours 18 Co at 2.97–3.27 Å, 1 V at 3.13 Å, 4 Sm at 3.75–4.82 Å
V ×3; neighbours 13 Co at 2.28–2.67 Å, 1 Sm at 3.13 Å
Co ×9; neighbours 8 Co at 2.40–2.56 Å, 1 V at 2.60 Å, 3 Sm at 3.00–3.15 Å
Co ×9; neighbours 9 Co at 2.39–2.58 Å, 3 Sm at 2.97–3.19 Å
Co ×18; neighbours 9 Co at 2.37–2.68 Å, 1 V at 2.67 Å, 2 Sm at 2.97 Å
Co ×9; neighbours 9 Co at 2.37–2.55 Å, 1 V at 2.58 Å, 2 Sm at 3.23–3.27 Å
Co ×3; neighbours 1 V at 2.28 Å, 12 Co at 2.55–2.68 Å, 1 Sm at 3.03 Å
Volume 244.2 Å³ per formula unit, formation energy -0.083 eV/atom
Same arrangement of atoms: Sm2TiCo16, La2TiCo16, Pr2Fe16Al, Sm2Co16Ge

SmYCo17
Space group R3m (No. 160), 57 atoms in the conventional cell
Cell: a = 8.304 Å, c = 12.125 Å
Sm ×3; neighbours 19 Co at 2.98–3.23 Å, 4 Y at 3.79–4.80 Å
Y ×3; neighbours 19 Co at 2.97–3.20 Å, 4 Sm at 3.79–4.80 Å
Co ×9; neighbours 9 Co at 2.39–2.58 Å, 1 Y at 2.98 Å, 2 Sm at 3.10–3.17 Å
Co ×9; neighbours 9 Co at 2.39–2.58 Å, 1 Sm at 2.98 Å, 2 Y at 3.10–3.17 Å
Co ×18; neighbours 10 Co at 2.37–2.66 Å, 1 Y at 2.97 Å, 1 Sm at 2.98 Å
Co ×9; neighbours 10 Co at 2.37–2.55 Å, 1 Y at 3.20 Å, 1 Sm at 3.23 Å
Co ×3; neighbours 13 Co at 2.33–2.66 Å, 1 Y at 2.99 Å
Co ×3; neighbours 13 Co at 2.33–2.66 Å, 1 Sm at 3.01 Å
Volume 241.3 Å³ per formula unit, formation energy -0.087 eV/atom
Same arrangement of atoms: SmGdCo17, PrErCo17, PrSmCo17, CeYCo17